Mixtures of solids and their lowest-energy products at 0 K (computed, machine-learned potential)

Yb2Se3 + SiSe2: no products of lower energy found
2 TaCl5 + 5 Mn -> 2 Ta + 5 MnCl2   -173 ± 8 kcal/mol
Nd2Te3 + Al2Te3: no products of lower energy found
CaTe + Sn: no products of lower energy found

* * *

Yb2Se3 + Zn = 2 YbSe + ZnSe
Formation energies (kJ/mol): Yb2Se3 -899; Zn 0; YbSe -397; ZnSe -178.
ΔE = 2×(-397) + 1×(-178) − 1×(-899) − 1×(0) = -73 ± 20 kJ/mol

CaF2 + Ir: no products of lower energy found

* * *

6 Yb2Se3 + 12 FeSe = 5 Fe + 7 FeSe2 + 4 Yb3Se4   -106 ± 150 kJ/mol
HgS + Li2S: no products of lower energy found
Pm2Se3 + BeSe: no products of lower energy found
Rh2Se3 + 2 Cr = 2 Rh + Cr2Se3   -105 ± 30 kJ/mol
MgS + Cs2S: no products of lower energy found
Hf3N4 + 2 Dy = 2 DyN + Hf3N2   -289 ± 70 kJ/mol

* * *

Yb2Se3 + Cr2Se3: no products of lower energy found
CrN + Ta3N5: no products of lower energy found
DyI3 + ErI3: no products of lower energy found
RuTe2 + OsTe2: no products of lower energy found
SbF5 + IrF3: no products of lower energy found
6 PuS2 + 2 Ir -> Ir2S3 + 3 Pu2S3   -234 ± 170 kJ/mol

* * *

Median bond lengths in relaxed crystals

bond        neighbours  average length, median (Å)  average length, middle 80% (Å)  crystals  example
Yb(III)–Se  6           2.81                        2.77–2.83                       10        RbZnYbSe3

* * *

Mixtures of solids and their lowest-energy products at 0 K

Yb2Se3 + Cr2Se3: no products of lower energy found

Yb2O3 + CaO: no products of lower energy found

ZrF4 + Co: no products of lower energy found

ThI4 + MnI2: no products of lower energy found

RuTe2 + Cr2Te3: no products of lower energy found

PbS + PdS2: no products of lower energy found

RhCl3 + AcCl3: no products of lower energy found

BBr3 + Cr -> B + CrBr3
Formation energies (kJ/mol): BBr3 -233; Cr 0; B 0; CrBr3 -388.
ΔE = 1×(0) + 1×(-388) − 1×(-233) − 1×(0) = -155 ± 10 kJ/mol

ReS2 + 4 K -> Re + 2 K2S
Formation energies (kJ/mol): ReS2 -178; K 0; Re 0; K2S -363.
ΔE = 1×(0) + 2×(-363) − 1×(-178) − 4×(0) = -548 ± 20 kJ/mol

TbN + BN: no products of lower energy found